# Crystal structures (calculated, machine-learned potential, ±0.04 eV per atom)

### LiAsO3
Space group C2/c (No. 15), 40 atoms in the conventional cell
Cell: a = 10.075 Å, b = 9.277 Å, c = 5.195 Å, β = 110.30 °
Li ×4; neighbours 4 O at 1.92–1.97 Å
Li ×4; neighbours 6 O at 1.98–2.29 Å
As ×8; neighbours 4 O at 1.63–1.75 Å
O ×8; neighbours 2 As at 1.74 Å
O ×8; neighbours 1 As at 1.64 Å, 3 Li at 1.92–2.29 Å
O ×8; neighbours 1 As at 1.63 Å, 2 Li at 1.97–2.13 Å
Volume 56.9 Å³ per formula unit, formation energy -9.10 eV per formula unit

### Li3AsO4
Space group Pnma (No. 62), 32 atoms in the conventional cell
Cell: a = 10.698 Å, b = 6.237 Å, c = 5.033 Å
Li ×8; neighbours 4 O at 1.93–1.99 Å
Li ×4; neighbours 4 O at 1.94–2.01 Å
As ×4; neighbours 4 O at 1.68 Å
O ×4; neighbours 1 As at 1.68 Å, 3 Li at 1.94–2.01 Å
O ×8; neighbours 1 As at 1.68 Å, 3 Li at 1.93–1.99 Å
O ×4; neighbours 1 As at 1.69 Å, 3 Li at 1.93 Å
Volume 84.0 Å³ per formula unit, formation energy -17.65 eV per formula unit

### LiAs4P4O16
Space group P1 (No. 1), 25 atoms in the conventional cell
Cell: a = 5.100 Å, b = 7.206 Å, c = 9.278 Å, α = 83.40 °, β = 85.17 °, γ = 87.11 °
Li ×1; neighbours 4 O at 1.83–2.48 Å
As ×1; neighbours 2 O at 1.80–1.82 Å
As ×1; neighbours 3 O at 1.79–1.82 Å
As ×1; neighbours 3 O at 1.79–1.82 Å
As ×1; neighbours 3 O at 1.82–1.85 Å
P ×1; neighbours 4 O at 1.48–1.57 Å
P ×1; neighbours 4 O at 1.47–1.58 Å
P ×1; neighbours 4 O at 1.48–1.61 Å
P ×1; neighbours 4 O at 1.48–1.56 Å
O ×1; neighbours 1 P at 1.48 Å
O ×1; neighbours 1 P at 1.47 Å
O ×1; neighbours 1 P at 1.50 Å, 1 Li at 1.87 Å
O ×1; neighbours 1 P at 1.48 Å, 1 Li at 1.83 Å
O ×1; neighbours 1 P at 1.56 Å, 1 As at 1.80 Å
O ×1; neighbours 1 P at 1.58 Å, 1 As at 1.79 Å
O ×1; neighbours 1 P at 1.61 Å, 1 As at 1.79 Å, 1 Li at 2.48 Å
O ×1; neighbours 1 P at 1.56 Å, 1 As at 1.82 Å
O ×1; neighbours 1 P at 1.55 Å, 1 As at 1.82 Å
O ×1; neighbours 1 P at 1.48 Å, 1 Li at 1.83 Å
O ×1; neighbours 1 P at 1.57 Å, 1 As at 1.83 Å
O ×1; neighbours 1 P at 1.57 Å, 1 As at 1.80 Å
O ×1; neighbours 1 P at 1.58 Å, 1 As at 1.82 Å
O ×1; neighbours 1 P at 1.56 Å, 1 As at 1.79 Å
O ×1; neighbours 1 P at 1.57 Å, 1 As at 1.82 Å
O ×1; neighbours 1 P at 1.56 Å, 1 As at 1.85 Å
Volume 337.2 Å³ per formula unit, formation energy -48.43 eV per formula unit

### Li2ThAs2O8
Space group P2_1/c (No. 14), 52 atoms in the conventional cell
Cell: a = 9.030 Å, b = 13.639 Å, c = 5.615 Å, β = 105.96 °
Li ×4; neighbours 4 O at 1.86–2.07 Å
Li ×4; neighbours 4 O at 1.93–2.11 Å
Th ×4; neighbours 9 O at 2.34–2.60 Å
As ×4; neighbours 4 O at 1.66–1.71 Å
As ×4; neighbours 4 O at 1.64–1.71 Å
O ×4; neighbours 1 As at 1.71 Å, 2 Th at 2.42–2.50 Å
O ×4; neighbours 1 As at 1.68 Å, 1 Li at 1.93 Å, 1 Th at 2.34 Å
O ×4; neighbours 1 As at 1.71 Å, 2 Th at 2.45–2.60 Å
O ×4; neighbours 1 As at 1.64 Å, 2 Li at 1.86–1.88 Å
O ×4; neighbours 1 As at 1.67 Å, 1 Th at 2.36 Å
O ×4; neighbours 1 As at 1.71 Å, 1 Li at 2.07 Å, 2 Th at 2.58 Å
O ×4; neighbours 1 As at 1.68 Å, 1 Li at 2.11 Å, 1 Th at 2.41 Å
O ×4; neighbours 1 As at 1.66 Å, 3 Li at 1.98–2.07 Å
Volume 166.2 Å³ per formula unit, formation energy -31.58 eV per formula unit

### LiTiAsO5
Space group Pnma (No. 62), 32 atoms in the conventional cell
Cell: a = 7.491 Å, b = 6.567 Å, c = 7.410 Å
Li ×4; neighbours 6 O at 2.00–2.22 Å
Ti ×4; neighbours 6 O at 1.70–2.26 Å
As ×4; neighbours 4 O at 1.67 Å
O ×8; neighbours 1 As at 1.67 Å, 1 Ti at 1.99 Å, 1 Li at 2.00 Å
O ×4; neighbours 2 Ti at 1.70–2.26 Å, 2 Li at 2.22 Å
O ×4; neighbours 1 As at 1.68 Å, 1 Ti at 2.06 Å, 2 Li at 2.17 Å
O ×4; neighbours 1 As at 1.67 Å, 1 Ti at 1.91 Å
Volume 91.1 Å³ per formula unit, formation energy -19.27 eV per formula unit

### Li3U7As5O35
Space group Pmm2 (No. 25), 50 atoms in the conventional cell
Cell: a = 7.203 Å, b = 7.255 Å, c = 14.721 Å
Li ×1; neighbours 4 O at 1.84–2.19 Å
Li ×1; neighbours 4 O at 1.86–2.12 Å
Li ×1; neighbours 4 O at 1.92–2.07 Å
U ×1; neighbours 6 O at 1.78–2.24 Å
U ×1; neighbours 6 O at 1.79–2.29 Å
U ×1; neighbours 7 O at 1.76–2.52 Å
U ×1; neighbours 7 O at 1.79–2.48 Å
U ×1; neighbours 7 O at 1.79–2.54 Å
U ×1; neighbours 7 O at 1.80–2.57 Å
U ×1; neighbours 6 O at 1.77–2.32 Å
As ×1; neighbours 4 O at 1.67 Å
As ×1; neighbours 4 O at 1.66–1.69 Å
As ×1; neighbours 4 O at 1.66–1.69 Å
As ×1; neighbours 4 O at 1.66–1.69 Å
As ×1; neighbours 4 O at 1.67–1.70 Å
O ×1; neighbours 1 U at 1.77 Å
O ×1; neighbours 1 U at 1.78 Å
O ×2; neighbours 1 As at 1.68 Å, 2 U at 2.36–2.52 Å
O ×2; neighbours 1 As at 1.69 Å, 2 U at 2.35–2.48 Å
O ×2; neighbours 1 As at 1.67 Å, 1 Li at 2.12 Å, 1 U at 2.30 Å
O ×2; neighbours 1 As at 1.66 Å, 1 Li at 2.19 Å, 1 U at 2.32 Å
O ×1; neighbours 1 U at 1.78 Å
O ×1; neighbours 1 U at 1.79 Å
O ×2; neighbours 1 U at 1.79 Å, 1 Li at 1.84 Å
O ×2; neighbours 1 U at 1.80 Å, 1 Li at 1.86 Å
O ×2; neighbours 1 As at 1.66 Å, 1 U at 2.22 Å
O ×2; neighbours 1 As at 1.66 Å, 1 U at 2.23 Å
O ×2; neighbours 1 U at 1.76 Å
O ×2; neighbours 1 U at 1.79 Å, 1 Li at 1.92 Å
O ×2; neighbours 1 As at 1.70 Å, 1 Li at 2.07 Å, 1 U at 2.29 Å
O ×2; neighbours 1 As at 1.67 Å, 1 U at 2.24 Å
O ×2; neighbours 1 As at 1.69 Å, 2 U at 2.36–2.54 Å
O ×2; neighbours 1 As at 1.69 Å, 2 U at 2.33–2.57 Å
O ×1; neighbours 2 U at 2.10–2.14 Å
O ×1; neighbours 2 U at 1.90–2.32 Å
O ×1; neighbours 2 U at 1.85–2.42 Å
Volume 769.3 Å³ per formula unit, formation energy -129.46 eV per formula unit

### Li4VAs2O9
Space group P4/ncc (No. 130), 64 atoms in the conventional cell
Cell: a = 8.805 Å, c = 9.422 Å
Li ×16; neighbours 4 O at 1.90–2.05 Å
V ×4; neighbours 5 O at 1.59–1.99 Å
As ×8; neighbours 4 O at 1.66–1.70 Å
O ×16; neighbours 1 As at 1.70 Å, 1 V at 1.99 Å, 1 Li at 2.05 Å
O ×16; neighbours 1 As at 1.66 Å, 3 Li at 1.90–2.01 Å
O ×4; neighbours 1 V at 1.59 Å
Volume 182.6 Å³ per formula unit, formation energy -34.04 eV per formula unit

### Li3VAs2O9
Space group Pna2_1 (No. 33), 60 atoms in the conventional cell
Cell: a = 9.762 Å, b = 8.579 Å, c = 8.881 Å
Li ×4; neighbours 4 O at 1.86–2.11 Å
Li ×4; neighbours 4 O at 1.90–2.20 Å
Li ×4; neighbours 4 O at 1.85–2.09 Å
V ×4; neighbours 5 O at 1.57–1.96 Å
As ×4; neighbours 4 O at 1.64–1.75 Å
As ×4; neighbours 4 O at 1.64–1.72 Å
O ×4; neighbours 1 As at 1.75 Å, 1 V at 1.89 Å, 1 Li at 2.20 Å
O ×4; neighbours 1 As at 1.64 Å, 2 Li at 1.88–1.92 Å
O ×4; neighbours 1 As at 1.64 Å, 2 Li at 1.86–1.98 Å
O ×4; neighbours 1 As at 1.72 Å, 1 V at 1.91 Å, 1 Li at 2.11 Å
O ×4; neighbours 1 V at 1.57 Å
O ×4; neighbours 1 As at 1.72 Å, 1 V at 1.96 Å, 1 Li at 2.09 Å
O ×4; neighbours 1 As at 1.64 Å, 2 Li at 1.85–1.92 Å
O ×4; neighbours 1 As at 1.65 Å, 3 Li at 1.90–2.09 Å
O ×4; neighbours 1 As at 1.71 Å, 1 V at 1.84 Å
Volume 185.9 Å³ per formula unit, formation energy -30.01 eV per formula unit